Relaxed crystal structures (computed, machine-learned potential, ±0.03 eV per atom)

### RuOF4
Space group P2_1/c (No. 14), 24 atoms in the conventional cell
Cell: a = 6.037 Å, b = 8.501 Å, c = 8.566 Å, β = 133.78 °
Ru ×4 at 0.1960 0.8137 0.1514
O ×4 at 0.8130 0.3742 0.8510
F ×4 at 0.1670 0.1164 0.1212
F ×4 at 0.4429 0.1232 0.5820
F ×4 at 0.3836 0.8737 0.0597
F ×4 at 0.0168 0.6193 0.7471
Volume 79.4 Å³ per formula unit, formation energy -8.03 eV per formula unit

---

### SO2F2
Space group P4_12_12 (No. 92), 20 atoms in the conventional cell
Cell: a = 5.103 Å, c = 11.285 Å
S ×4 at 0.4223 0.4223 0.5000
O ×8 at 0.4920 0.1708 0.4613
F ×8 at 0.1180 0.9916 0.1558
Volume 73.5 Å³ per formula unit, formation energy -8.38 eV per formula unit